Crystal structure (calculated, from a machine-learned potential, ±0.03 eV per atom)

### LiCoPO4
Space group P-1 (No. 2), 28 atoms in the conventional cell
Cell: a = 5.800 Å, b = 6.399 Å, c = 8.398 Å, α = 100.55 °, β = 95.37 °, γ = 99.47 °
Li ×2 at 0.6904 0.5637 0.3211
Li ×2 at 0.4653 0.9966 0.7089
Co ×2 at 0.0075 0.1734 0.2736
Co ×2 at 0.8013 0.3128 0.9069
P ×2 at 0.2258 0.6425 0.4067
P ×2 at 0.3034 0.1887 0.0314
O ×2 at 0.5536 0.3181 0.0672
O ×2 at 0.2300 0.4101 0.4283
O ×2 at 0.0091 0.6586 0.2932
O ×2 at 0.7403 0.9635 0.8434
O ×2 at 0.1161 0.3371 0.0627
O ×2 at 0.2429 0.7838 0.5775
O ×2 at 0.2505 0.0540 0.8595
O ×2 at 0.5652 0.2791 0.6823
Volume 74.9 Å³ per formula unit, formation energy -15.91 eV per formula unit